## Crystal structures (computed, ±0.05 eV per atom)

LiTiO2
Space group P1 (No. 1), 64 atoms in the conventional cell
Cell: a = 7.769 Å, b = 8.677 Å, c = 10.435 Å, α = 114.12 °, β = 91.76 °, γ = 99.03 °
Li: neighbours 4 to 6 O at 1.86–2.48 Å
Ti: neighbours 5 to 6 O at 1.74–2.28 Å, 0 to 3 Ti at 2.57–2.89 Å
O: neighbours 1 to 5 Ti at 1.74–2.28 Å, 0 to 5 Li at 1.86–2.48 Å
Volume 39.4 Å³ per formula unit, formation energy -10.95 eV per formula unit

---

Ca2InN
Space group Cmcm (No. 63), 16 atoms in the conventional cell
Cell: a = 3.498 Å, b = 20.198 Å, c = 4.940 Å
Ca ×4 at 0.0000 0.2187 0.2500; neighbours 4 N at 2.41–2.50 Å, 11 Ca at 3.24–3.62 Å, 1 In at 3.64 Å
Ca ×4 at 0.0000 0.3793 0.2500; neighbours 2 N at 2.36 Å, 7 Ca at 3.24–3.62 Å, 6 In at 3.45–3.66 Å
In ×4 at 0.0000 0.0385 0.2500; neighbours 4 In at 2.92–3.50 Å, 7 Ca at 3.45–3.66 Å
N ×4 at 0.5000 0.3011 0.2500; neighbours 6 Ca at 2.36–2.50 Å
Volume 87.3 Å³ per formula unit, formation energy -2.90 eV per formula unit

---

YbCuBi
Space group P6_3mc (No. 186), 6 atoms in the conventional cell
Cell: a = 4.553 Å, c = 7.878 Å
Yb ×2 at 0.0000 0.0000 0.5000; neighbours 6 Cu at 3.11–3.47 Å, 6 Bi at 3.22–3.35 Å, 8 Yb at 3.94–4.55 Å
Cu ×2 at 0.3333 0.6667 0.2884; neighbours 3 Bi at 2.66 Å, 6 Yb at 3.11–3.47 Å
Bi ×2 at 0.6667 0.3333 0.2366; neighbours 3 Cu at 2.66 Å, 6 Yb at 3.22–3.35 Å
Volume 70.7 Å³ per formula unit, formation energy -1.87 eV per formula unit
Same arrangement of atoms: SmZnGa, LaZnTl, YbCuGe, GdCuGe